## Relaxed crystal structures (calculated, ±0.05 eV per atom)

NiC2N2
Space group P1 (No. 1), 20 atoms in the conventional cell
Cell: a = 3.556 Å, b = 6.381 Å, c = 13.172 Å, α = 89.73 °, β = 86.45 °, γ = 87.12 °
Ni ×1 at 0.5954 0.2892 0.3911; neighbours 2 C at 2.02–2.03 Å, 3 N at 2.09–2.32 Å
Ni ×1 at 0.2076 0.4868 0.8738; neighbours 2 N at 1.94–2.00 Å, 2 C at 1.98–2.01 Å
Ni ×1 at 0.4563 0.9025 0.6275; neighbours 2 N at 1.83 Å, 2 C at 1.87 Å
Ni ×1 at 0.1947 0.1204 0.1084; neighbours 2 C at 2.01–2.04 Å, 3 N at 2.09–2.39 Å
C ×1 at 0.8260 0.0118 0.2190; neighbours 1 N at 1.17 Å, 1 Ni at 2.04 Å
C ×1 at 0.7006 0.7403 0.7246; neighbours 1 N at 1.16 Å, 1 Ni at 1.87 Å
C ×1 at 0.3353 0.2532 0.7774; neighbours 1 N at 1.16 Å, 1 Ni at 1.98 Å
C ×1 at 0.2764 0.4036 0.2786; neighbours 1 N at 1.17 Å, 1 Ni at 2.03 Å
C ×1 at 0.2518 0.8638 0.0191; neighbours 1 N at 1.16 Å, 1 Ni at 2.01 Å
C ×1 at 0.2077 0.0625 0.5301; neighbours 1 N at 1.17 Å, 1 Ni at 1.87 Å
C ×1 at 0.8515 0.3349 0.9689; neighbours 1 N at 1.17 Å, 1 Ni at 2.01 Å
C ×1 at 0.5640 0.5427 0.4827; neighbours 1 N at 1.16 Å, 1 Ni at 2.02 Å
N ×1 at 0.0507 0.1605 0.4691; neighbours 1 C at 1.17 Å, 2 Ni at 2.10–2.32 Å
N ×1 at 0.2585 0.7218 0.9643; neighbours 1 C at 1.16 Å, 1 Ni at 1.94 Å
N ×1 at 0.5248 0.6839 0.5379; neighbours 1 C at 1.16 Å, 1 Ni at 1.83 Å
N ×1 at 0.6489 0.2503 0.0271; neighbours 1 C at 1.17 Å, 2 Ni at 2.09–2.39 Å
N ×1 at 0.6601 0.0236 0.2982; neighbours 1 C at 1.17 Å, 1 Ni at 2.09 Å
N ×1 at 0.8474 0.6376 0.7852; neighbours 1 C at 1.16 Å, 1 Ni at 2.00 Å
N ×1 at 0.3863 0.1187 0.7187; neighbours 1 C at 1.16 Å, 1 Ni at 1.83 Å
N ×1 at 0.1568 0.3919 0.1984; neighbours 1 C at 1.17 Å, 1 Ni at 2.10 Å
Volume 74.5 Å³ per formula unit, formation energy 2.32 eV per formula unit

---

ErMn2
Space group P6_3/mmc (No. 194), 12 atoms in the conventional cell
Cell: a = 5.364 Å, c = 8.546 Å
Er ×4 at 0.3333 0.6667 0.4377; neighbours 12 Mn at 3.08–3.14 Å, 4 Er at 3.21–3.27 Å
Mn ×6 at 0.1676 0.3352 0.7500; neighbours 6 Mn at 2.64–2.70 Å, 6 Er at 3.08–3.12 Å
Mn ×2 at 0.0000 0.0000 0.0000; neighbours 6 Mn at 2.64 Å, 6 Er at 3.14 Å
Volume 53.2 Å³ per formula unit, formation energy -0.12 eV per formula unit


## Relaxed crystal structure (±0.03 eV/atom)

Nb4ReO4
Space group P-1 (No. 2), 18 atoms in the conventional cell
Cell: a = 5.062 Å, b = 5.387 Å, c = 8.673 Å, α = 83.47 °, β = 80.49 °, γ = 76.66 °
Nb ×2 at 0.3761 0.8509 0.6546; neighbours 4 O at 2.10–2.18 Å, 3 Nb at 2.75–2.84 Å
Nb ×2 at 0.1641 0.1861 0.2073; neighbours 4 O at 1.97–2.28 Å, 3 Nb at 2.72–2.84 Å
Nb ×2 at 0.7876 0.3022 0.9583; neighbours 3 O at 2.10–2.17 Å, 2 Re at 2.80–2.84 Å
Nb ×2 at 0.9253 0.2508 0.6223; neighbours 5 O at 2.04–2.32 Å, 2 Nb at 2.72–2.78 Å
Re ×2 at 0.6709 0.6819 0.1881; neighbours 3 O at 2.00–2.15 Å, 2 Nb at 2.80–2.84 Å
O ×2 at 0.1928 0.0918 0.9912; neighbours 3 Nb at 1.97–2.15 Å, 1 Re at 2.00 Å
O ×2 at 0.7678 0.9390 0.5460; neighbours 5 Nb at 2.10–2.23 Å
O ×2 at 0.3528 0.4824 0.2515; neighbours 4 Nb at 2.04–2.17 Å, 1 Re at 2.10 Å
O ×2 at 0.1571 0.5660 0.6248; neighbours 1 Re at 2.15 Å, 4 Nb at 2.15–2.32 Å
Volume 113.1 Å³ per formula unit, formation energy -1.363 eV/atom